Relaxed crystal structures (calculated, ±0.05 eV/atom)

### Mg16Al12Sb
Space group R3m (No. 160), 87 atoms in the conventional cell
Cell: a = 14.793 Å, c = 9.191 Å
Mg ×3 at 0.3333 0.6667 0.6662; neighbours 1 Sb at 3.01 Å, 3 Mg at 3.15 Å, 12 Al at 3.17–3.23 Å
Mg ×9 at 0.5509 0.4491 0.4470; neighbours 4 Mg at 3.03–3.15 Å, 6 Al at 3.07–3.11 Å
Mg ×9 at 0.2311 0.7689 0.1689; neighbours 5 Al at 2.93–3.23 Å, 1 Sb at 3.05 Å, 6 Mg at 3.11–3.17 Å
Mg ×9 at 0.4655 0.5345 0.2191; neighbours 5 Al at 2.95–3.13 Å, 7 Mg at 3.03–3.17 Å
Mg ×18 at 0.3468 0.3747 0.9726; neighbours 5 Al at 2.85–3.15 Å, 7 Mg at 3.05–3.20 Å
Al ×9 at 0.3960 0.6040 0.9636; neighbours 3 Al at 2.68–2.78 Å, 8 Mg at 2.95–3.17 Å
Al ×9 at 0.1235 0.8765 0.0597; neighbours 3 Al at 2.68–2.73 Å, 8 Mg at 2.93–3.21 Å
Al ×18 at 0.4796 0.3345 0.1527; neighbours 3 Al at 2.73–2.80 Å, 7 Mg at 2.85–3.23 Å, 1 Sb at 3.09 Å
Sb ×3 at 0.3333 0.6667 0.3384; neighbours 4 Mg at 3.01–3.05 Å, 6 Al at 3.09 Å
Volume 580.6 Å³ per formula unit, formation energy -0.022 eV/atom

### YNbRu2
Space group Fm-3m (No. 225), 16 atoms in the conventional cell
Cell: a = 6.498 Å
Y ×4 at 0.5000 0.5000 0.5000; neighbours 8 Ru at 2.81 Å, 6 Nb at 3.25 Å, 12 Y at 4.59 Å
Nb ×4 at 0.0000 0.0000 0.0000; neighbours 8 Ru at 2.81 Å, 6 Y at 3.25 Å
Ru ×8 at 0.7500 0.2500 0.2500; neighbours 4 Nb at 2.81 Å, 4 Y at 2.81 Å, 6 Ru at 3.25 Å
Volume 68.6 Å³ per formula unit, formation energy -0.287 eV/atom